Relaxed crystal structures (calculated, from a machine-learned potential, ±6 kJ/mol per atom)

GdPS4
Space group I4_1/acd (No. 142), 96 atoms in the conventional cell, origin choice 2
Cell: a = 10.684 Å, c = 19.033 Å
Gd ×8 at 0.0000 0.2500 0.1250; neighbours 8 S at 2.89–2.91 Å
Gd ×8 at 0.0000 0.2500 0.8750; neighbours 8 S at 2.82–3.00 Å
P ×16 at 0.7500 0.2873 0.0000; neighbours 4 S at 2.03 Å
S ×32 at 0.0690 0.5034 0.1616; neighbours 1 P at 2.03 Å, 2 Gd at 2.82–2.89 Å
S ×32 at 0.8617 0.3388 0.2471; neighbours 1 P at 2.03 Å, 2 Gd at 2.91–3.00 Å
Volume 135.8 Å³ per formula unit, formation energy −714 kJ/mol

GdPS
Space group Pnma (No. 62), 24 atoms in the conventional cell
Cell: a = 5.390 Å, b = 5.344 Å, c = 16.640 Å
Gd ×4 at 0.0156 0.7500 0.3623; neighbours 5 S at 2.78–2.88 Å, 4 P at 3.09–3.11 Å
Gd ×4 at 0.9845 0.7500 0.8530; neighbours 5 S at 2.74–2.83 Å, 4 P at 2.91–3.10 Å
P ×8 at 0.7048 0.5376 0.5025; neighbours 2 P at 2.25–2.27 Å, 4 Gd at 2.91–3.11 Å
S ×4 at 0.5145 0.7500 0.3110; neighbours 5 Gd at 2.76–2.88 Å
S ×4 at 0.4880 0.7500 0.8169; neighbours 5 Gd at 2.74–2.83 Å
Volume 59.9 Å³ per formula unit, formation energy −524 kJ/mol

GdPaTc2
Space group Fm-3m (No. 225), 16 atoms in the conventional cell
Cell: a = 6.835 Å
Gd ×4 at 0.0000 0.0000 0.0000; neighbours 8 Tc at 2.96 Å, 6 Pa at 3.42 Å, 12 Gd at 4.83 Å
Pa ×4 at 0.0000 0.5000 0.0000; neighbours 8 Tc at 2.96 Å, 6 Gd at 3.42 Å, 12 Pa at 4.83 Å
Tc ×8 at 0.7500 0.7500 0.7500; neighbours 4 Pa at 2.96 Å, 4 Gd at 2.96 Å, 6 Tc at 3.42 Å
Volume 79.8 Å³ per formula unit, formation energy −28 kJ/mol

GdPb3
Space group Pm-3m (No. 221), 4 atoms in the conventional cell
Cell: a = 4.790 Å
Gd ×1 at 0.5000 0.5000 0.5000; neighbours 12 Pb at 3.39 Å, 6 Gd at 4.79 Å
Pb ×3 at 0.0000 0.0000 0.5000; neighbours 4 Gd at 3.39 Å, 8 Pb at 3.39 Å
Volume 109.9 Å³ per formula unit, formation energy −171 kJ/mol

Gd3Pd2
Space group P4/mbm (No. 127), 10 atoms in the conventional cell
Cell: a = 7.781 Å, c = 3.958 Å
Gd ×4 at 0.1645 0.3355 0.5000; neighbours 6 Pd at 3.00–3.04 Å, 11 Gd at 3.52–4.11 Å
Gd ×2 at 0.5000 0.5000 0.0000; neighbours 4 Pd at 3.05 Å, 10 Gd at 3.52–3.96 Å
Pd ×4 at 0.8695 0.3695 0.0000; neighbours 1 Pd at 2.87 Å, 8 Gd at 3.00–3.05 Å
Volume 119.8 Å³ per formula unit, formation energy −340 kJ/mol

Gd2RhPd
Space group Fm-3m (No. 225), 16 atoms in the conventional cell
Cell: a = 6.927 Å
Gd ×8 at 0.7500 0.2500 0.2500; neighbours 4 Rh at 3.00 Å, 4 Pd at 3.00 Å, 18 Gd at 3.46–4.90 Å
Pd ×4 at 0.5000 0.5000 0.0000; neighbours 8 Gd at 3.00 Å, 6 Rh at 3.46 Å
Rh ×4 at 0.5000 0.0000 0.0000; neighbours 8 Gd at 3.00 Å, 6 Pd at 3.46 Å
Volume 83.1 Å³ per formula unit, formation energy −312 kJ/mol